Polymorphs of KAuBr4O2 (calculated, ±7 meV/atom)

A) P2_1/c, 207.0 Å³ per formula unit, energy above the lowest 0 meV/atom; a = 3.936 Å, b = 13.023 Å, c = 8.449 Å, β = 107.1 °
   K: 4 O at 2.69 Å, 4 Br at 3.44–3.47 Å
   Au: 2 Br at 2.41 Å
   Br: 0 to 1 Au at 2.41 Å, 0 to 2 K at 3.44–3.47 Å, 0 to 1 O at 1.72 Å
   O: 1 Br at 1.72 Å, 2 K at 2.69 Å

B) P-1, 222.9 Å³ per formula unit, energy above the lowest 11 meV/atom; a = 4.045 Å, b = 8.569 Å, c = 12.882 Å, α = 89.9 °, β = 89.9 °, γ = 86.8 °
   K: 4 O at 2.64–2.69 Å, 2 Br at 3.35 Å
   Au: 2 Br at 2.42 Å
   Br: 0 to 1 Au at 2.42 Å, 0 to 1 K at 3.35 Å, 0 to 1 O at 1.72 Å
   O: 1 Br at 1.72 Å, 2 K at 2.64–2.69 Å

C) P1, 215.4 Å³ per formula unit, energy above the lowest 7 meV/atom; a = 3.932 Å, b = 8.191 Å, c = 13.653 Å, α = 89.8 °, β = 89.3 °, γ = 78.5 °
   K: 4 O at 2.68–2.72 Å, 4 Br at 3.41–3.49 Å
   Au: 2 Br at 2.41 Å
   Br: 0 to 1 Au at 2.41 Å, 0 to 2 K at 3.41–3.49 Å, 0 to 1 O at 1.72 Å
   O: 1 Br at 1.72 Å, 2 K at 2.68–2.72 Å